## Relaxed crystal structure (computed, ±0.05 eV per atom)

Sm3Os
Space group Pnma (No. 62), 16 atoms in the conventional cell
Cell: a = 7.413 Å, b = 9.249 Å, c = 6.314 Å
Sm ×8; neighbours 3 Os at 2.87–3.21 Å, 11 Sm at 3.47–3.92 Å
Sm ×4; neighbours 3 Os at 2.79–3.83 Å, 14 Sm at 3.56–4.93 Å
Os ×4; neighbours 9 Sm at 2.79–3.83 Å
Volume 108.2 Å³ per formula unit, formation energy -0.57 eV per formula unit

## Relaxed crystal structures (±1.2 kcal/mol per atom)

SmOs2
Space group P6_3/mmc (No. 194), 12 atoms in the conventional cell
Cell: a = 5.314 Å, c = 8.887 Å
Sm ×4 at 0.3333 0.6667 0.4345; neighbours 12 Os at 3.12–3.18 Å, 4 Sm at 3.28 Å
Os ×6 at 0.1705 0.3410 0.7500; neighbours 6 Os at 2.60–2.72 Å, 6 Sm at 3.12–3.18 Å
Os ×2 at 0.0000 0.0000 0.0000; neighbours 6 Os at 2.72 Å, 6 Sm at 3.12 Å
Volume 54.3 Å³ per formula unit, formation energy −14 kcal/mol

Os4Sn17
Space group Pbcm (No. 57), 84 atoms in the conventional cell
Cell: a = 6.933 Å, b = 14.275 Å, c = 19.101 Å
Sn ×8 at 0.5598 0.5989 0.0030; neighbours 2 Os at 2.74–2.86 Å, 7 Sn at 2.86–3.44 Å
Sn ×8 at 0.1343 0.5615 0.0728; neighbours 2 Os at 2.77–2.85 Å, 7 Sn at 2.95–3.44 Å
Sn ×8 at 0.2071 0.1126 0.1723; neighbours 2 Os at 2.68–2.78 Å, 6 Sn at 2.97–3.26 Å
Sn ×4 at 0.0450 0.8091 0.2500; neighbours 2 Os at 2.66 Å, 6 Sn at 2.89–3.36 Å
Sn ×8 at 0.3732 0.6871 0.1722; neighbours 2 Os at 2.73–2.88 Å, 6 Sn at 2.97–3.23 Å
Sn ×4 at 0.2612 0.7500 0.0000; neighbours 2 Os at 2.80 Å, 7 Sn at 2.99–3.15 Å
Sn ×4 at 0.2249 0.5049 0.2500; neighbours 6 Sn at 2.98–3.36 Å, 2 Os at 3.01 Å
Sn ×8 at 0.6806 0.8326 0.1505; neighbours 2 Os at 2.75–2.78 Å, 7 Sn at 3.01–3.28 Å
Sn ×4 at 0.8300 0.7500 0.0000; neighbours 2 Os at 2.66 Å, 5 Sn at 2.86–3.28 Å
Sn ×4 at 0.3685 0.9363 0.2500; neighbours 2 Os at 2.77 Å, 8 Sn at 2.89–3.38 Å
Sn ×8 at 0.1675 0.9172 0.0893; neighbours 2 Os at 2.72–2.78 Å, 6 Sn at 2.95–3.38 Å
Os ×8 at 0.4872 0.5036 0.1247; neighbours 9 Sn at 2.74–3.01 Å
Os ×8 at 0.0268 0.7440 0.1195; neighbours 8 Sn at 2.66–2.85 Å
Volume 472.6 Å³ per formula unit, formation energy −6 kcal/mol